# Relaxed crystal structures (calculated, machine-learned potential, ±0.7 kcal/mol per atom)

### Er7Cu3Te12
Space group Cm (No. 8), 44 atoms in the conventional cell
Cell: a = 7.450 Å, b = 12.902 Å, c = 14.032 Å, β = 100.18 °
Er ×4 at 0.9155 0.6666 0.7461
Er ×4 at 0.7502 0.3332 0.2513
Er ×2 at 0.8317 0.5000 0.9949
Er ×2 at 0.2507 0.5000 0.2513
Er ×2 at 0.4157 0.5000 0.7462
Cu ×4 at 0.1463 0.6668 0.4394
Cu ×2 at 0.6460 0.5000 0.4389
Te ×4 at 0.9603 0.1668 0.3818
Te ×4 at 0.1259 0.1664 0.8766
Te ×4 at 0.0416 0.6660 0.1270
Te ×2 at 0.9609 0.5000 0.3823
Te ×4 at 0.2088 0.6667 0.6255
Te ×2 at 0.1252 0.5000 0.8766
Te ×2 at 0.5437 0.5000 0.1269
Te ×2 at 0.7082 0.5000 0.6244
Volume 663.7 Å³ per formula unit, formation energy -677 kcal/mol

---

### Ba2MnAs2O8
Space group P2_1/c (No. 14), 52 atoms in the conventional cell
Cell: a = 5.470 Å, b = 9.153 Å, c = 17.365 Å, β = 107.88 °
Ba ×4 at 0.4699 0.8364 0.2318
Ba ×4 at 0.3106 0.1976 0.0201
Mn ×4 at 0.9116 0.4852 0.1384
As ×4 at 0.0765 0.8943 0.8379
As ×4 at 0.3215 0.5916 0.0763
O ×4 at 0.8930 0.1994 0.3989
O ×4 at 0.7496 0.4619 0.5718
O ×4 at 0.1226 0.9967 0.7628
O ×4 at 0.7104 0.1016 0.5220
O ×4 at 0.7311 0.5744 0.8890
O ×4 at 0.1901 0.7736 0.3277
O ×4 at 0.3802 0.1488 0.3710
O ×4 at 0.7615 0.6077 0.3312
Volume 206.9 Å³ per formula unit, formation energy -719 kcal/mol

---

### Na5Al2In2P5SO24
Space group P1 (No. 1), 117 atoms in the conventional cell
Cell: a = 8.574 Å, b = 8.588 Å, c = 21.924 Å, α = 90.07 °, β = 90.32 °, γ = 119.73 °
Na: neighbours 5 to 8 O at 2.19–2.99 Å
Al: neighbours 6 O at 1.80–2.25 Å
In: neighbours 6 O at 2.03–2.29 Å
P: neighbours 4 O at 1.51–1.55 Å
S: neighbours 4 O at 1.45–1.49 Å
O: neighbours 0 to 1 S at 1.45–1.49 Å, 0 to 1 Al at 1.80–2.25 Å, 0 to 1 P at 1.51–1.55 Å, 0 to 3 Na at 2.19–2.99 Å, 0 to 1 In at 2.03–2.29 Å
Volume 467.3 Å³ per formula unit, formation energy -2273 kcal/mol

---

### Te6Br2O11
Space group Cmcm (No. 63), 76 atoms in the conventional cell
Cell: a = 11.774 Å, b = 6.861 Å, c = 15.450 Å
Te ×8 at 0.0000 0.0710 0.3599
Te ×16 at 0.8447 0.3713 0.5861
Br ×8 at 0.8292 0.3101 0.2500
O ×4 at 0.0000 0.9323 0.2500
O ×16 at 0.3806 0.5813 0.5945
O ×16 at 0.1495 0.6646 0.5355
O ×8 at 0.0000 0.4233 0.6142
Volume 312.0 Å³ per formula unit, formation energy -457 kcal/mol

---

### MgTm2S4
Space group Pnma (No. 62), 28 atoms in the conventional cell
Cell: a = 7.758 Å, b = 7.180 Å, c = 11.216 Å
Tm ×4 at 0.5526 0.7500 0.8113
Tm ×4 at 0.5639 0.2500 0.5202
Mg ×4 at 0.6762 0.2500 0.9003
S ×8 at 0.6260 0.4988 0.3412
S ×4 at 0.3879 0.2500 0.9521
S ×4 at 0.7302 0.7500 0.6074
Volume 156.2 Å³ per formula unit, formation energy -309 kcal/mol

---

### K2I2ClO6
Space group Pca2_1 (No. 29), 44 atoms in the conventional cell
Cell: a = 15.397 Å, b = 6.579 Å, c = 8.349 Å
K ×4 at 0.9629 0.4690 0.4629
K ×4 at 0.2404 0.0010 0.0148
I ×4 at 0.6966 0.4828 0.2769
I ×4 at 0.0268 0.0093 0.2153
Cl ×4 at 0.1113 0.2373 0.7042
O ×4 at 0.5895 0.3680 0.2816
O ×4 at 0.7651 0.2637 0.2665
O ×4 at 0.6999 0.5739 0.0733
O ×4 at 0.9682 0.2383 0.1808
O ×4 at 0.1257 0.1001 0.3083
O ×4 at 0.0618 0.9411 0.0171
Volume 211.4 Å³ per formula unit, formation energy -213 kcal/mol

---

### Sm2Se5O13
Space group P2_1/c (No. 14), 80 atoms in the conventional cell
Cell: a = 9.960 Å, b = 10.159 Å, c = 12.824 Å, β = 112.29 °
Sm ×4 at 0.3170 0.2606 0.5906
Sm ×4 at 0.4379 0.8235 0.5791
Se ×4 at 0.3940 0.9136 0.2749
Se ×4 at 0.8617 0.4171 0.5396
Se ×4 at 0.1478 0.2676 0.8051
Se ×4 at 0.6567 0.4385 0.6793
Se ×4 at 0.0804 0.5179 0.8972
O ×4 at 0.1625 0.2704 0.1856
O ×4 at 0.3190 0.2417 0.4029
O ×4 at 0.7034 0.3699 0.4445
O ×4 at 0.4074 0.4286 0.7355
O ×4 at 0.4814 0.3306 0.2623
O ×4 at 0.5105 0.5651 0.9135
O ×4 at 0.8713 0.8949 0.5103
O ×4 at 0.4473 0.6787 0.4083
O ×4 at 0.8537 0.5790 0.5183
O ×4 at 0.7056 0.3792 0.8082
O ×4 at 0.1701 0.9033 0.8313
O ×4 at 0.8636 0.5577 0.2110
O ×4 at 0.7884 0.3723 0.0600
Volume 300.1 Å³ per formula unit, formation energy -795 kcal/mol

---

### Li4CrP2O9
Space group Cm (No. 8), 64 atoms in the conventional cell
Cell: a = 14.183 Å, b = 6.631 Å, c = 6.933 Å, β = 90.59 °
Li ×2 at 0.9041 0.0000 0.2636
Li ×4 at 0.9994 0.2422 0.5046
Li ×2 at 0.8734 0.5000 0.8029
Li ×4 at 0.7486 0.2526 0.9954
Li ×2 at 0.6251 0.0000 0.1928
Li ×2 at 0.6000 0.5000 0.7336
Cr ×4 at 0.7505 0.7480 0.4990
P ×2 at 0.8736 0.0000 0.7973
P ×2 at 0.6268 0.5000 0.2035
P ×2 at 0.8981 0.5000 0.2572
P ×2 at 0.6018 0.0000 0.7391
O ×4 at 0.8706 0.6914 0.3779
O ×2 at 0.5038 0.0000 0.2584
O ×2 at 0.9652 0.0000 0.6862
O ×2 at 0.8737 0.0000 0.0138
O ×4 at 0.8167 0.1946 0.7404
O ×2 at 0.5358 0.5000 0.3160
O ×2 at 0.9958 0.5000 0.7361
O ×2 at 0.7622 0.0000 0.4246
O ×2 at 0.7356 0.5000 0.5947
O ×4 at 0.6845 0.3063 0.2596
O ×2 at 0.6544 0.0000 0.9307
O ×4 at 0.6293 0.1925 0.6207
O ×2 at 0.6260 0.5000 0.9872
O ×2 at 0.8447 0.5000 0.0669
Volume 163.0 Å³ per formula unit, formation energy -927 kcal/mol

# Relaxed crystal structures (±0.05 eV per atom)

### TiTc2Sn
Space group Imm2 (No. 44), 8 atoms in the conventional cell
Cell: a = 3.229 Å, b = 4.313 Å, c = 9.051 Å
Ti ×2 at 0.0000 0.0000 0.8866; neighbours 8 Tc at 2.70–3.20 Å, 4 Sn at 2.89–3.03 Å, 2 Ti at 3.23 Å
Tc ×2 at 0.5000 0.0000 0.1256; neighbours 4 Sn at 2.69 Å, 4 Ti at 2.70–3.20 Å, 6 Tc at 2.71–3.23 Å
Tc ×2 at 0.5000 0.5000 0.8665; neighbours 4 Ti at 2.70 Å, 6 Tc at 2.71–3.23 Å, 4 Sn at 2.82–3.09 Å
Sn ×2 at 0.0000 0.5000 0.1215; neighbours 8 Tc at 2.69–3.09 Å, 4 Ti at 2.89–3.03 Å, 2 Sn at 3.23 Å
Volume 63.0 Å³ per formula unit, formation energy -1.17 eV per formula unit

---

### NaScGe2O6
Space group C2/c (No. 15), 40 atoms in the conventional cell
Cell: a = 10.153 Å, b = 9.108 Å, c = 5.562 Å, β = 107.53 °
Na ×4 at 0.0000 0.3015 0.7500; neighbours 8 O at 2.47–2.93 Å
Sc ×4 at 0.0000 0.9016 0.7500; neighbours 6 O at 2.01–2.17 Å
Ge ×8 at 0.2100 0.5915 0.7576; neighbours 4 O at 1.71–1.77 Å
O ×8 at 0.1394 0.4913 0.4764; neighbours 2 Ge at 1.76 Å, 2 Na at 2.47–2.93 Å
O ×8 at 0.1415 0.2363 0.1883; neighbours 1 Ge at 1.71 Å, 1 Sc at 2.01 Å, 1 Na at 2.50 Å
O ×8 at 0.3894 0.5807 0.8617; neighbours 1 Ge at 1.74 Å, 2 Sc at 2.12–2.17 Å, 1 Na at 2.47 Å
Volume 122.6 Å³ per formula unit, formation energy -25.87 eV per formula unit